Relaxed crystal structure (computed, ±0.03 eV per atom)

### Li9Co7O16
Space group P2/m (No. 10), 32 atoms in the conventional cell
Cell: a = 4.852 Å, b = 2.804 Å, c = 18.616 Å, β = 94.41 °
Li ×2 at 0.6064 0.0000 0.3800; neighbours 6 O at 2.04–2.17 Å
Li ×2 at 0.8871 0.5000 0.6229; neighbours 6 O at 1.94–2.12 Å
Li ×2 at 0.1291 0.0000 0.8742; neighbours 6 O at 2.06–2.09 Å
Li ×2 at 0.3711 0.5000 0.1258; neighbours 6 O at 2.06–2.09 Å
Li ×1 at 0.5000 0.5000 0.5000; neighbours 6 O at 1.95–2.03 Å
Co ×2 at 0.2414 0.0000 0.2502; neighbours 6 O at 1.90 Å
Co ×1 at 0.0000 0.0000 0.5000; neighbours 6 O at 1.79–1.91 Å
Co ×1 at 0.0000 0.5000 0.0000; neighbours 6 O at 1.91 Å
Co ×2 at 0.7411 0.5000 0.2500; neighbours 6 O at 1.90–1.92 Å
Co ×1 at 0.5000 0.0000 0.0000; neighbours 6 O at 1.91 Å
O ×2 at 0.4248 0.5000 0.3047; neighbours 3 Co at 1.91 Å, 3 Li at 2.10–2.13 Å
O ×2 at 0.7228 0.0000 0.5578; neighbours 1 Co at 1.79 Å, 5 Li at 1.98–2.04 Å
O ×2 at 0.9412 0.5000 0.8051; neighbours 3 Co at 1.92 Å, 3 Li at 2.06 Å
O ×2 at 0.1828 0.0000 0.0548; neighbours 3 Co at 1.91 Å, 3 Li at 2.08 Å
O ×2 at 0.9229 0.0000 0.3039; neighbours 3 Co at 1.90 Å, 3 Li at 2.12–2.17 Å
O ×2 at 0.1756 0.5000 0.5560; neighbours 2 Co at 1.91 Å, 4 Li at 1.94–2.08 Å
O ×2 at 0.4421 0.0000 0.8052; neighbours 3 Co at 1.92 Å, 3 Li at 2.06 Å
O ×2 at 0.6828 0.5000 0.0548; neighbours 3 Co at 1.91 Å, 3 Li at 2.08 Å
Volume 252.5 Å³ per formula unit, formation energy -55.45 eV per formula unit